Ternary oxides from Ho2O3 and oxides of the pnictogens (computed, ±2 kcal/mol)

| element | reaction | energy per formula unit of product (kcal/mol) |
| --- | --- | --- |
| P | P2O5 + Ho2O3 = 2 HoPO4 | -64 |
| As | As2O5 + Ho2O3 = 2 HoAsO4 | -44 |
| Sb | Sb2O5 + Ho2O3 = 2 HoSbO4 | -29 |


Ternary oxides from Y2O3 and oxides of the lanthanides (±8 kcal/mol)

| element | reaction | energy per formula unit of product (kcal/mol) |
| --- | --- | --- |
| Dy | Dy2O3 + 7 Y2O3 → 2 DyY7O12 | -2 |
| Ho | Ho2O3 + 7 Y2O3 → 2 Y7HoO12 | -2 |
| Tm | Tm2O3 + 7 Y2O3 → 2 Y7TmO12 | -2 |


Relaxed crystal structures (±0.05 eV per atom)

### NiH16P2O10
Space group C2/c (No. 15), 116 atoms in the conventional cell
Cell: a = 10.014 Å, b = 10.064 Å, c = 10.167 Å, β = 93.72 °
Ni ×4 at 0.5000 0.7753 0.2500
P ×8 at 0.7737 0.0219 0.4980
H ×8 at 0.9483 0.0138 0.3065
H ×8 at 0.8663 0.8947 0.0650
H ×8 at 0.7456 0.2170 0.3145
H ×8 at 0.7583 0.8258 0.3011
H ×8 at 0.7129 0.0470 0.0970
H ×8 at 0.5399 0.8207 0.0036
H ×8 at 0.5581 0.0306 0.3094
H ×8 at 0.5717 0.7084 0.4982
O ×8 at 0.8507 0.9255 0.4163
O ×8 at 0.7022 0.7822 0.2316
O ×8 at 0.6712 0.1073 0.4212
O ×8 at 0.5356 0.7862 0.4502
O ×4 at 0.5000 0.9768 0.2500
O ×4 at 0.5000 0.5700 0.2500
Volume 255.6 Å³ per formula unit, formation energy −33.48 eV per formula unit

---

### ZnV2O4
Space group Cm (No. 8), 84 atoms in the conventional cell
Cell: a = 10.333 Å, b = 5.939 Å, c = 14.571 Å, β = 90.07 °
V ×4 at 0.0821 0.2523 0.8342
V ×2 at 0.0027 0.5000 0.6233
V ×2 at 0.4990 0.0000 0.9979
V ×4 at 0.2497 0.7494 0.5005
V ×2 at 0.1691 0.0000 0.2915
V ×4 at 0.4161 0.2506 0.1660
V ×2 at 0.3295 0.5000 0.7115
V ×2 at 0.4962 0.0000 0.3763
V ×2 at 0.1636 0.0000 0.0409
Zn ×2 at 0.3360 0.5000 0.9584
Zn ×2 at 0.1661 0.0000 0.6675
Zn ×2 at 0.3324 0.0000 0.8332
Zn ×2 at 0.3336 0.5000 0.3331
Zn ×2 at 0.4995 0.5000 0.5008
Zn ×2 at 0.1683 0.5000 0.1672
O ×4 at 0.4291 0.7677 0.9152
O ×2 at 0.0042 0.5000 0.7536
O ×2 at 0.1547 0.5000 0.9128
O ×4 at 0.0922 0.7568 0.5792
O ×2 at 0.0035 0.0000 0.7574
O ×2 at 0.1722 0.0000 0.4225
O ×4 at 0.2403 0.7561 0.7554
O ×2 at 0.1610 0.0000 0.9118
O ×2 at 0.3283 0.0000 0.5781
O ×4 at 0.2588 0.2543 0.2458
O ×2 at 0.1705 0.5000 0.4220
O ×4 at 0.4076 0.2563 0.4211
O ×2 at 0.3398 0.5000 0.0937
O ×2 at 0.3272 0.5000 0.5793
O ×2 at 0.4967 0.5000 0.2443
O ×2 at 0.3399 0.0000 0.0846
O ×4 at 0.0731 0.2623 0.0834
O ×2 at 0.4945 0.0000 0.2435
Volume 74.5 Å³ per formula unit, formation energy −15.95 eV per formula unit

---

### Li2MnP2O7
Space group P1 (No. 1), 24 atoms in the conventional cell
Cell: a = 4.999 Å, b = 7.022 Å, c = 8.477 Å, α = 94.77 °, β = 93.09 °, γ = 109.11 °
Li ×1 at 0.5875 0.6256 0.8522
Li ×1 at 0.0308 0.3386 0.6794
Li ×1 at 0.0600 0.9348 0.4032
Li ×1 at 0.4145 0.3749 0.1550
Mn ×1 at 0.5102 0.5090 0.4943
Mn ×1 at 0.0017 0.0039 0.0054
P ×1 at 0.5535 0.1842 0.7985
P ×1 at 0.1294 0.7712 0.6897
P ×1 at 0.8649 0.2249 0.3178
P ×1 at 0.4571 0.8153 0.2032
O ×1 at 0.4126 0.2070 0.9489
O ×1 at 0.9833 0.7634 0.8407
O ×1 at 0.8294 0.1415 0.8180
O ×1 at 0.3066 0.6307 0.6864
O ×1 at 0.5980 0.3666 0.7050
O ×1 at 0.3355 0.9985 0.6802
O ×1 at 0.9300 0.7312 0.5407
O ×1 at 0.0755 0.2690 0.4637
O ×1 at 0.7087 0.9828 0.3212
O ×1 at 0.4135 0.6256 0.2842
O ×1 at 0.6414 0.3241 0.3275
O ×1 at 0.2075 0.8918 0.2021
O ×1 at 0.0090 0.2474 0.1656
O ×1 at 0.5761 0.8008 0.0435
Volume 139.6 Å³ per formula unit, formation energy −30.87 eV per formula unit

---

### MgCu2O4
Space group Fd-3m (No. 227), 56 atoms in the conventional cell, origin choice 2
Cell: a = 8.271 Å
Mg ×8 at 0.6250 0.1250 0.1250
Cu ×16 at 0.7500 0.7500 0.0000
O ×32 at 0.2385 0.0115 0.0115
Volume 70.7 Å³ per formula unit, formation energy −8.38 eV per formula unit
Same arrangement of atoms: CaCr2O4, AgCr2S4, ZnSc2O4, CaY2O4

---

### Cs2Sn4Se9O
Space group Pna2_1 (No. 33), 64 atoms in the conventional cell
Cell: a = 13.356 Å, b = 12.366 Å, c = 12.479 Å
Cs ×4 at 0.5934 0.0528 0.7400
Cs ×4 at 0.0721 0.0246 0.1692
Sn ×4 at 0.7561 0.3494 0.9005
Sn ×4 at 0.2537 0.1678 0.6139
Sn ×4 at 0.6574 0.1477 0.0947
Sn ×4 at 0.1536 0.3447 0.4144
Se ×4 at 0.8210 0.2567 0.1080
Se ×4 at 0.3315 0.3095 0.4603
Se ×4 at 0.9019 0.4661 0.9656
Se ×4 at 0.3639 0.0365 0.5087
Se ×4 at 0.8359 0.2218 0.7642
Se ×4 at 0.5814 0.2779 0.9530
Se ×4 at 0.0763 0.2152 0.5521
Se ×4 at 0.5465 0.1997 0.2519
Se ×4 at 0.6920 0.4817 0.7524
O ×4 at 0.7292 0.8659 0.6743
Volume 515.2 Å³ per formula unit, formation energy −10.63 eV per formula unit

---

### Li5Co2V3O10
Space group P-1 (No. 2), 20 atoms in the conventional cell
Cell: a = 5.003 Å, b = 5.107 Å, c = 7.779 Å, α = 106.98 °, β = 102.65 °, γ = 101.17 °
Li ×2 at 0.1828 0.9311 0.4202
Li ×2 at 0.3829 0.2908 0.7751
Li ×1 at 0.5000 0.5000 0.5000
V ×1 at 0.0000 0.5000 0.0000
V ×2 at 0.6820 0.8965 0.8799
Co ×2 at 0.0853 0.6771 0.6835
O ×2 at 0.0513 0.1014 0.8694
O ×2 at 0.3449 0.7268 0.9563
O ×2 at 0.1474 0.3042 0.5504
O ×2 at 0.2504 0.4686 0.2204
O ×2 at 0.4847 0.9110 0.6738
Volume 178.3 Å³ per formula unit, formation energy −43.77 eV per formula unit


Ternary oxides from Rb2O and oxides of group 14 (±10 kJ/mol)

| element | reaction | energy per formula unit of product (kJ/mol) |
| --- | --- | --- |
| C | CO2 + Rb2O → Rb2CO3 | -390 |
| Si | SiO2 + Rb2O → Rb2SiO3 | -270 |
| Ge | GeO2 + Rb2O → Rb2GeO3 | -266 |
| Sn | SnO2 + Rb2O → Rb2SnO3 | -174 |
| Pb | PbO2 + Rb2O → Rb2PbO3 | -209 |


Ternary oxides from B2O3 and oxides of the lanthanides (±8 kcal/mol)

element,reaction,energy per formula unit of product (kcal/mol)
La,3 La2O3 + 5 B2O3 = 2 La3B5O12,-49
Sm,3 Sm2O3 + 5 B2O3 = 2 Sm3B5O12,-32
Er,3 Er2O3 + 5 B2O3 = 2 Er3B5O12,-64
Tm,3 Tm2O3 + 5 B2O3 = 2 Tm3B5O12,-63
Lu,3 Lu2O3 + 5 B2O3 = 2 Lu3B5O12,-58


Ternary oxides from Tc2O7 and oxides of the alkali metals (±10 kJ/mol)

element	reaction	energy per formula unit of product (kJ/mol)
K	K2O + Tc2O7 = 2 KTcO4	-295
Rb	Rb2O + Tc2O7 = 2 RbTcO4	-309
Cs	Cs2O + Tc2O7 = 2 CsTcO4	-313